## Average voltages against Mg, lowest structures at 0 K (computed, from a machine-learned potential, ±0.13 V)

composition without Mg: Zn2V3O8
step: Zn2V3O8 to MgZn2V3O8
Mg per unit of it: 0 to 1
voltage against Mg metal (V): 2.45

## Average voltages against Mg, lowest structures at 0 K (±0.12 V)

| composition without Mg | step | Mg per unit of it | voltage against Mg metal (V) |
| --- | --- | --- | --- |
| MnTe4 | MgMnTe4 to Mg3MnTe4 | 1 to 3 | 1.00 |